Crystal structure (calculated, from a machine-learned potential, ±0.03 eV per atom)

Rb3IrCl6O
Space group Pnma (No. 62), 44 atoms in the conventional cell
Cell: a = 11.971 Å, b = 6.895 Å, c = 14.107 Å
Rb ×4 at 0.3836 0.7500 0.0312; neighbours 10 Cl at 3.16–3.53 Å
Rb ×4 at 0.0563 0.7500 0.1372; neighbours 8 Cl at 3.29–3.46 Å, 2 O at 3.56 Å
Rb ×4 at 0.1728 0.7500 0.7657; neighbours 2 O at 2.99–3.24 Å, 9 Cl at 3.17–3.98 Å
Ir ×4 at 0.2218 0.7500 0.3963; neighbours 6 Cl at 2.34–2.36 Å
Cl ×8 at 0.0964 0.9872 0.3396; neighbours 1 Ir at 2.36 Å, 5 Rb at 3.26–3.98 Å
Cl ×4 at 0.1322 0.7500 0.5436; neighbours 1 Ir at 2.34 Å, 4 Rb at 3.16–3.46 Å
Cl ×8 at 0.3443 0.9886 0.4555; neighbours 1 Ir at 2.36 Å, 4 Rb at 3.23–3.44 Å
Cl ×4 at 0.3137 0.7500 0.2482; neighbours 1 Ir at 2.36 Å, 5 Rb at 3.17–3.46 Å
O ×4 at 0.4072 0.7500 0.6917; neighbours 4 Rb at 2.99–3.56 Å
Volume 291.1 Å³ per formula unit, formation energy -14.35 eV per formula unit